Crystal structures (computed, from a machine-learned potential, ±0.05 eV per atom)

BC5
Space group P3m1 (No. 156), 6 atoms in the conventional cell
Cell: a = 2.535 Å, c = 6.403 Å
B ×1 at 0.0000 0.0000 0.0102; neighbours 4 C at 1.60–1.63 Å
C ×1 at 0.0000 0.0000 0.2596; neighbours 3 C at 1.55 Å, 1 B at 1.60 Å
C ×1 at 0.3333 0.6667 0.3407; neighbours 4 C at 1.53–1.55 Å
C ×1 at 0.6667 0.3333 0.6638; neighbours 4 C at 1.49–1.56 Å
C ×1 at 0.3333 0.6667 0.5802; neighbours 4 C at 1.53–1.56 Å
C ×1 at 0.6667 0.3333 0.8965; neighbours 1 C at 1.49 Å, 3 B at 1.63 Å
Volume 35.6 Å³ per formula unit, formation energy 1.15 eV per formula unit

Mg14HfBi
Space group Amm2 (No. 38), 32 atoms in the conventional cell
Cell: a = 10.440 Å, b = 6.244 Å, c = 11.119 Å
Hf ×2 at 0.5000 0.0000 0.6670; neighbours 2 Bi at 3.12 Å, 10 Mg at 3.16–3.19 Å
Mg ×2 at 0.0000 0.5000 0.6684; neighbours 12 Mg at 3.12–3.19 Å
Mg ×2 at 0.0000 0.0000 0.6686; neighbours 12 Mg at 3.12–3.19 Å
Mg ×4 at 0.5000 0.7480 0.4172; neighbours 8 Mg at 3.10–3.23 Å, 2 Bi at 3.18–3.20 Å, 2 Hf at 3.18 Å
Mg ×4 at 0.0000 0.7491 0.4184; neighbours 12 Mg at 3.11–3.21 Å
Mg ×8 at 0.2473 0.7560 0.5820; neighbours 10 Mg at 3.05–3.23 Å, 1 Hf at 3.19 Å, 1 Bi at 3.23 Å
Mg ×4 at 0.2446 0.0000 0.3349; neighbours 11 Mg at 3.12–3.23 Å, 1 Bi at 3.24 Å
Mg ×4 at 0.2521 0.5000 0.3295; neighbours 11 Mg at 3.12–3.23 Å, 1 Hf at 3.16 Å
Bi ×2 at 0.5000 0.5000 0.6686; neighbours 2 Hf at 3.12 Å, 10 Mg at 3.18–3.24 Å
Volume 362.4 Å³ per formula unit, formation energy 0.17 eV per formula unit

SmH3O3
Space group P6_3/m (No. 176), 14 atoms in the conventional cell
Cell: a = 6.345 Å, c = 3.648 Å
Sm ×2 at 0.3333 0.6667 0.2500; neighbours 9 O at 2.47 Å
H ×6 at 0.8639 0.7242 0.2500; neighbours 1 O at 0.96 Å
O ×6 at 0.9165 0.6060 0.2500; neighbours 1 H at 0.96 Å, 3 Sm at 2.47 Å
Volume 63.6 Å³ per formula unit, formation energy -14.93 eV per formula unit
Same arrangement of atoms: ErH3O3, EuH3O3

SrS2O6
Space group P-1 (No. 2), 18 atoms in the conventional cell
Cell: a = 5.247 Å, b = 7.822 Å, c = 7.905 Å, α = 76.77 °, β = 73.96 °, γ = 85.49 °
Sr ×2 at 0.6630 0.0456 0.2105; neighbours 9 O at 2.48–3.22 Å, 1 S at 3.24 Å
S ×2 at 0.8027 0.2943 0.8135; neighbours 2 O at 1.49 Å, 1 S at 2.22 Å
S ×2 at 0.6863 0.4594 0.0177; neighbours 2 S at 2.08–2.22 Å, 1 Sr at 3.24 Å
O ×2 at 0.6811 0.8658 0.5211; neighbours 1 O at 1.36 Å, 2 Sr at 2.56 Å
O ×2 at 0.9980 0.8155 0.1042; neighbours 1 S at 1.49 Å, 2 Sr at 2.53–2.67 Å
O ×2 at 0.5617 0.1871 0.8588; neighbours 1 S at 1.49 Å, 2 Sr at 2.48–2.93 Å
O ×2 at 0.9083 0.8259 0.5747; neighbours 2 O at 1.33–1.36 Å, 1 Sr at 3.22 Å
O ×2 at 0.1149 0.1346 0.2674; neighbours 1 O at 1.33 Å, 2 Sr at 2.70–2.84 Å
O ×2 at 0.3930 0.5102 0.5503; neighbours 1 O at 1.21 Å
Volume 151.7 Å³ per formula unit, formation energy -9.07 eV per formula unit

Pm3Ti
Space group Pm-3m (No. 221), 4 atoms in the conventional cell
Cell: a = 4.818 Å
Pm ×3 at 0.0000 0.5000 0.5000; neighbours 14 Pm at 3.41–4.82 Å, 4 Ti at 3.41 Å
Ti ×1 at 0.0000 0.0000 0.0000; neighbours 12 Pm at 3.41 Å
Volume 111.8 Å³ per formula unit, formation energy 0.80 eV per formula unit
Same arrangement of atoms: Sm3Pd, Th3In, Tb3Zn, Nb3Ge

Na2CuC3
Space group Pbam (No. 55), 12 atoms in the conventional cell
Cell: a = 6.254 Å, b = 7.607 Å, c = 3.615 Å
Na ×4 at 0.7218 0.2368 0.0000; neighbours 6 C at 2.61–2.90 Å, 4 Cu at 3.03–3.09 Å, 6 Na at 3.13–3.82 Å
Cu ×2 at 0.0000 0.0000 0.5000; neighbours 2 C at 1.81 Å, 8 Na at 3.03–3.09 Å
C ×4 at 0.2104 0.5108 0.5000; neighbours 1 C at 1.32 Å, 1 Cu at 1.81 Å, 4 Na at 2.61–2.67 Å
C ×2 at 0.5000 0.0000 0.5000; neighbours 2 C at 1.32 Å, 4 Na at 2.90 Å
Volume 86.0 Å³ per formula unit, formation energy 2.37 eV per formula unit

LiVGeO5
Space group Cmme (No. 67), 32 atoms in the conventional cell
Cell: a = 9.000 Å, b = 9.129 Å, c = 4.532 Å
Li ×4 at 0.2500 0.7500 0.0000; neighbours 4 O at 2.00 Å
V ×4 at 0.5000 0.7500 0.6162; neighbours 5 O at 1.60–1.87 Å
Ge ×4 at 0.2500 0.0000 0.5000; neighbours 4 O at 1.74 Å
O ×16 at 0.1440 0.8873 0.2716; neighbours 1 Ge at 1.74 Å, 1 V at 1.87 Å, 1 Li at 2.00 Å
O ×4 at 0.5000 0.7500 0.2642; neighbours 1 V at 1.60 Å
Volume 93.1 Å³ per formula unit, formation energy -17.52 eV per formula unit

CH5F3O5S
Space group P2_1/c (No. 14), 60 atoms in the conventional cell
Cell: a = 9.704 Å, b = 9.773 Å, c = 8.063 Å, β = 114.41 °
H ×4 at 0.7593 0.6604 0.1475; neighbours 1 O at 0.98 Å
H ×4 at 0.8049 0.7386 0.4171; neighbours 1 O at 0.98 Å
H ×4 at 0.9605 0.7273 0.0743; neighbours 1 O at 0.96 Å
H ×4 at 0.6999 0.2033 0.6336; neighbours 1 O at 0.99 Å
H ×4 at 0.6040 0.6551 0.1573; neighbours 1 O at 0.96 Å
C ×4 at 0.6421 0.4824 0.7563; neighbours 3 F at 1.32 Å, 1 S at 1.86 Å
S ×4 at 0.7797 0.3782 0.9456; neighbours 2 O at 1.48–1.59 Å, 1 C at 1.86 Å
O ×4 at 0.8577 0.6954 0.0141; neighbours 2 H at 0.96–0.98 Å
O ×4 at 0.6511 0.3251 0.0037; neighbours 1 H at 0.99 Å, 1 S at 1.59 Å
O ×4 at 0.8135 0.2698 0.8399; neighbours 1 S at 1.48 Å
O ×4 at 0.0161 0.5044 0.4355; neighbours 1 O at 1.21 Å
O ×4 at 0.7093 0.6344 0.2262; neighbours 2 H at 0.96–0.98 Å
F ×4 at 0.7159 0.5389 0.6684; neighbours 1 C at 1.32 Å
F ×4 at 0.5373 0.3983 0.6441; neighbours 1 C at 1.33 Å
F ×4 at 0.5749 0.5773 0.8128; neighbours 1 C at 1.32 Å
Volume 174.1 Å³ per formula unit, formation energy -17.04 eV per formula unit

Crystal structure (±0.03 eV per atom)

Zn2TiWO6
Space group P2_1/c (No. 14), 20 atoms in the conventional cell
Cell: a = 5.164 Å, b = 5.212 Å, c = 9.172 Å, β = 124.02 °
Ti ×2; neighbours 6 O at 1.95–2.02 Å
Zn ×4; neighbours 4 O at 2.01–2.10 Å
W ×2; neighbours 6 O at 1.96–2.05 Å
O ×4; neighbours 1 W at 1.96 Å, 1 Ti at 1.98 Å, 1 Zn at 2.03 Å
O ×4; neighbours 1 Ti at 1.95 Å, 1 W at 2.01 Å, 1 Zn at 2.01 Å
O ×4; neighbours 1 Ti at 2.02 Å, 2 Zn at 2.03–2.10 Å, 1 W at 2.05 Å
Volume 102.3 Å³ per formula unit, formation energy -21.79 eV per formula unit